Crystal structures (computed, machine-learned potential, ±0.7 kcal/mol per atom)

AgC8N4S4Cl
Space group P1 (No. 1), 18 atoms in the conventional cell
Cell: a = 4.385 Å, b = 9.340 Å, c = 9.575 Å, α = 61.23 °, β = 80.86 °, γ = 77.83 °
Ag ×1 at 0.9128 0.1210 0.9990; neighbours 4 N at 2.17–2.44 Å
C ×1 at 0.1350 0.0343 0.3353; neighbours 1 N at 1.17 Å, 1 C at 1.39 Å
C ×1 at 0.4018 0.8881 0.8199; neighbours 1 N at 1.16 Å, 1 C at 1.46 Å
C ×1 at 0.5774 0.3417 0.6542; neighbours 1 N at 1.16 Å, 1 C at 1.41 Å
C ×1 at 0.7919 0.7355 0.2372; neighbours 1 N at 1.16 Å, 1 C at 1.41 Å
C ×1 at 0.1469 0.9461 0.5008; neighbours 1 C at 1.39 Å, 2 S at 1.72 Å
C ×1 at 0.6193 0.8323 0.7172; neighbours 1 C at 1.46 Å, 1 Cl at 1.79 Å, 2 S at 1.84 Å
C ×1 at 0.4758 0.4185 0.4987; neighbours 1 C at 1.41 Å, 2 S at 1.71–1.77 Å
C ×1 at 0.9307 0.5731 0.3358; neighbours 1 C at 1.41 Å, 2 S at 1.71–1.76 Å
S ×1 at 0.4422 0.7828 0.5873; neighbours 2 C at 1.73–1.84 Å
S ×1 at 0.8447 0.0057 0.6093; neighbours 2 C at 1.72–1.85 Å
S ×1 at 0.1514 0.5659 0.4722; neighbours 2 C at 1.71 Å
S ×1 at 0.7654 0.4100 0.3498; neighbours 2 C at 1.76 Å
N ×1 at 0.1073 0.1131 0.1981; neighbours 1 C at 1.17 Å, 1 Ag at 2.17 Å
N ×1 at 0.2564 0.9420 0.9003; neighbours 1 C at 1.16 Å, 1 Ag at 2.44 Å
N ×1 at 0.6737 0.2799 0.7799; neighbours 1 C at 1.16 Å, 1 Ag at 2.18 Å
N ×1 at 0.6813 0.8715 0.1573; neighbours 1 C at 1.16 Å, 1 Ag at 2.42 Å
Cl ×1 at 0.8358 0.6387 0.8477; neighbours 1 C at 1.79 Å
Volume 335.3 Å³ per formula unit, formation energy 245 kcal/mol

---

AgC8N4S4Cl
Space group P1 (No. 1), 18 atoms in the conventional cell
Cell: a = 3.277 Å, b = 7.838 Å, c = 12.595 Å, α = 104.95 °, β = 95.02 °, γ = 95.30 °
Ag ×1 at 0.7751 0.0016 0.9946; neighbours 2 S at 2.39 Å
C ×1 at 0.9492 0.4097 0.1134; neighbours 1 N at 1.16 Å, 1 C at 1.43 Å
C ×1 at 0.5933 0.6004 0.8831; neighbours 1 N at 1.16 Å, 1 C at 1.43 Å
C ×1 at 0.5250 0.8157 0.3758; neighbours 1 N at 1.18 Å, 1 C at 1.35 Å
C ×1 at 0.0186 0.1851 0.6200; neighbours 1 N at 1.25 Å, 1 C at 1.29 Å
C ×1 at 0.7993 0.4210 0.0058; neighbours 2 C at 1.39–1.43 Å, 1 S at 1.71 Å
C ×1 at 0.7460 0.5877 0.9902; neighbours 2 C at 1.39–1.43 Å, 1 S at 1.71 Å
C ×1 at 0.5285 0.9705 0.3473; neighbours 1 C at 1.35 Å, 1 S at 1.52 Å
C ×1 at 0.0199 0.0355 0.6445; neighbours 1 C at 1.29 Å, 1 S at 1.56 Å
S ×1 at 0.6997 0.2285 0.9017; neighbours 1 C at 1.71 Å, 1 Ag at 2.39 Å
S ×1 at 0.8481 0.7812 0.0935; neighbours 1 C at 1.71 Å, 1 Ag at 2.39 Å
S ×1 at 0.5525 0.1473 0.3175; neighbours 1 C at 1.52 Å
S ×1 at 0.0240 0.8515 0.6698; neighbours 1 C at 1.56 Å
N ×1 at 0.0754 0.3883 0.1974; neighbours 1 C at 1.16 Å
N ×1 at 0.4642 0.6256 0.8004; neighbours 1 C at 1.16 Å
N ×1 at 0.5205 0.6821 0.4020; neighbours 1 C at 1.18 Å
N ×1 at 0.9540 0.3405 0.6238; neighbours 1 C at 1.25 Å, 1 Cl at 1.78 Å
Cl ×1 at 0.1570 0.4278 0.5191; neighbours 1 N at 1.78 Å
Volume 309.1 Å³ per formula unit, formation energy 294 kcal/mol